Relaxed crystal structures (computed, from a machine-learned potential, ±0.05 eV/atom)

CaTmZn2
Space group Fm-3m (No. 225), 16 atoms in the conventional cell
Cell: a = 7.142 Å
Ca ×4 at 0.0000 0.0000 0.5000
Tm ×4 at 0.0000 0.5000 0.5000
Zn ×8 at 0.7500 0.7500 0.2500
Volume 91.1 Å³ per formula unit, formation energy -0.240 eV/atom
Same arrangement of atoms: YHoCu2, KTl2Bi, HoErAl2, Be2CrPt

Co2RuN3
Space group C2/c (No. 15), 48 atoms in the conventional cell
Cell: a = 4.918 Å, b = 10.328 Å, c = 9.291 Å, β = 92.51 °
Co ×8 at 0.7537 0.3023 0.8676
Co ×8 at 0.7752 0.1829 0.6064
Ru ×8 at 0.2764 0.0162 0.6697
N ×4 at 0.5000 0.1772 0.7500
N ×8 at 0.8938 0.3615 0.5746
N ×8 at 0.6199 0.3567 0.0437
N ×4 at 0.5000 0.4165 0.7500
Volume 58.9 Å³ per formula unit, formation energy 0.538 eV/atom

LiEu3
Space group C2/c (No. 15), 16 atoms in the conventional cell
Cell: a = 7.422 Å, b = 14.085 Å, c = 6.723 Å, β = 108.22 °
Li ×4 at 0.0000 0.7059 0.2500
Eu ×4 at 0.0000 0.8176 0.7500
Eu ×8 at 0.7681 0.5701 0.8344
Volume 166.9 Å³ per formula unit, formation energy 0.055 eV/atom

Ca16Mn14Al2O41
Space group P1 (No. 1), 146 atoms in the conventional cell
Cell: a = 10.782 Å, b = 10.805 Å, c = 14.979 Å, α = 90.02 °, β = 90.01 °, γ = 91.74 °
Ca: neighbours 6 to 11 O at 2.21–3.15 Å
Mn: neighbours 4 to 6 O at 1.80–2.47 Å
Al: neighbours 4 to 5 O at 1.74–2.01 Å
O: neighbours 1 to 2 Mn at 1.80–2.47 Å, 2 to 4 Ca at 2.21–3.15 Å, 0 to 1 Al at 1.74–2.01 Å
Volume 872.1 Å³ per formula unit, formation energy -2.639 eV/atom

GaSnSe2
Space group Pmc2_1 (No. 26), 8 atoms in the conventional cell
Cell: a = 3.730 Å, b = 5.165 Å, c = 9.947 Å
Ga ×2 at 0.5000 0.0149 0.5408
Sn ×2 at 0.0000 0.4290 0.4609
Se ×2 at 0.5000 0.2802 0.8368
Se ×2 at 0.0000 0.2124 0.1614
Volume 95.8 Å³ per formula unit, formation energy -0.457 eV/atom

Li14Mn5F24
Space group Pbam (No. 55), 86 atoms in the conventional cell
Cell: a = 9.935 Å, b = 14.969 Å, c = 5.738 Å
Li ×2 at 0.5000 0.5000 0.0000
Li ×2 at 0.0000 0.5000 0.0000
Li ×8 at 0.2309 0.5099 0.2520
Li ×8 at 0.3581 0.6749 0.2385
Li ×4 at 0.0813 0.6688 0.0000
Li ×4 at 0.6467 0.6735 0.5000
Mn ×2 at 0.5000 0.5000 0.5000
Mn ×4 at 0.0013 0.6497 0.5000
Mn ×4 at 0.7176 0.6636 0.0000
F ×4 at 0.8314 0.5563 0.0000
F ×8 at 0.5884 0.5804 0.2392
F ×4 at 0.3205 0.5715 0.5000
F ×4 at 0.8116 0.5977 0.5000
F ×8 at 0.0747 0.5803 0.2331
F ×4 at 0.3369 0.5851 0.0000
F ×8 at 0.6834 0.7594 0.2489
F ×4 at 0.9160 0.7351 0.0000
F ×4 at 0.9548 0.7800 0.5000
Volume 426.7 Å³ per formula unit, formation energy -3.062 eV/atom

Dy10Si17
Space group Imm2 (No. 44), 54 atoms in the conventional cell
Cell: a = 8.184 Å, b = 19.128 Å, c = 6.649 Å
Dy ×4 at 0.7549 0.5000 0.7592
Dy ×8 at 0.2517 0.6995 0.7624
Dy ×8 at 0.7478 0.6005 0.2685
Si ×4 at 0.5000 0.7143 0.4540
Si ×4 at 0.0000 0.6996 0.3795
Si ×2 at 0.0000 0.5000 0.0787
Si ×4 at 0.5000 0.6995 0.0960
Si ×4 at 0.5000 0.8959 0.1088
Si ×4 at 0.0000 0.9168 0.4563
Si ×2 at 0.0000 0.5000 0.4282
Si ×4 at 0.5000 0.8795 0.4660
Si ×4 at 0.0000 0.8999 0.1013
Si ×2 at 0.0000 0.0000 0.8889
Volume 520.4 Å³ per formula unit, formation energy -0.709 eV/atom

K3NaSe2O8
Space group C2/c (No. 15), 56 atoms in the conventional cell
Cell: a = 10.031 Å, b = 5.825 Å, c = 14.907 Å, β = 90.22 °
K ×4 at 0.5000 0.4472 0.2500
K ×8 at 0.6720 0.9765 0.4125
Na ×4 at 0.5000 0.5000 0.0000
Se ×8 at 0.6628 0.9832 0.1366
O ×8 at 0.8126 0.9629 0.0932
O ×8 at 0.5826 0.7429 0.1175
O ×8 at 0.5848 0.1914 0.0834
O ×8 at 0.6713 0.9540 0.7424
Volume 217.8 Å³ per formula unit, formation energy -1.651 eV/atom